## Mixtures of solids and their lowest-energy products at 0 K (computed, from a machine-learned potential)

CdS + Sn: no products of lower energy found
6 FeF2 + 7 SbF5 ⟶ 6 FeF3 + Sb7F29   -6.07 ± 0.3 eV
CdSe + Sc2Se3 ⟶ CdSc2Se4   -0.04 ± 0.2 eV
CaSe + Er: no products of lower energy found
4 HBr + Hf ⟶ 2 H2 + HfBr4   -5.03 ± 0.5 eV
ZrF4 + TbF3: no products of lower energy found
HgCl2 + 2 Li ⟶ Hg + 2 LiCl   -6.12 ± 0.1 eV
ErCl3 + Ga: no products of lower energy found